Relaxed crystal structure (calculated, ±0.05 eV/atom)

### Mg6CdB
Space group Pm (No. 6), 16 atoms in the conventional cell
Cell: a = 7.046 Å, b = 3.925 Å, c = 11.373 Å, β = 96.15 °
Mg ×1 at 0.4178 0.0000 0.8560; neighbours 2 B at 2.50 Å, 9 Mg at 2.86–3.12 Å, 1 Cd at 3.50 Å
Mg ×1 at 0.8025 0.0000 0.9723; neighbours 2 B at 2.67 Å, 9 Mg at 2.89–3.24 Å, 1 Cd at 3.08 Å
Mg ×1 at 0.0080 0.0000 0.7421; neighbours 10 Mg at 3.02–3.42 Å, 1 Cd at 3.51 Å
Mg ×1 at 0.8665 0.5000 0.5368; neighbours 1 B at 2.47 Å, 8 Mg at 2.96–3.14 Å, 2 Cd at 2.96 Å
Mg ×1 at 0.2904 0.5000 0.6488; neighbours 2 Cd at 2.94 Å, 8 Mg at 3.05–3.12 Å
Mg ×1 at 0.6943 0.5000 0.7801; neighbours 1 B at 2.55 Å, 8 Mg at 2.96–3.14 Å, 2 Cd at 3.15 Å
Mg ×1 at 0.7591 0.0000 0.3465; neighbours 2 B at 2.64 Å, 8 Mg at 2.89–3.28 Å, 2 Cd at 3.03–3.06 Å
Mg ×1 at 0.1498 0.0000 0.4528; neighbours 2 B at 2.45 Å, 7 Mg at 2.89–3.05 Å, 2 Cd at 2.92–3.07 Å
Mg ×1 at 0.4652 0.0000 0.1089; neighbours 2 B at 2.59 Å, 9 Mg at 2.86–3.27 Å, 1 Cd at 2.90 Å
Mg ×1 at 0.1700 0.5000 0.9776; neighbours 1 B at 2.66 Å, 8 Mg at 3.05–3.42 Å, 2 Cd at 3.25 Å
Mg ×1 at 0.7823 0.5000 0.1611; neighbours 2 B at 2.52–2.55 Å, 6 Mg at 2.90–2.98 Å, 2 Cd at 2.93 Å
Mg ×1 at 0.3832 0.5000 0.3283; neighbours 1 B at 2.66 Å, 6 Mg at 3.01–3.28 Å, 4 Cd at 3.11–3.51 Å
Cd ×1 at 0.5620 0.0000 0.5710; neighbours 12 Mg at 2.94–3.51 Å
Cd ×1 at 0.0923 0.0000 0.1949; neighbours 2 B at 2.73 Å, 10 Mg at 2.90–3.25 Å
B ×1 at 0.5468 0.5000 0.9749; neighbours 9 Mg at 2.50–2.67 Å
B ×1 at 0.0097 0.5000 0.3479; neighbours 7 Mg at 2.45–2.66 Å, 2 Cd at 2.73 Å
Volume 156.3 Å³ per formula unit, formation energy 0.155 eV/atom